Crystal structures (computed, from a machine-learned potential, ±0.05 eV per atom)

### Hf3V2Ga6
Space group Pmmn (No. 59), 22 atoms in the conventional cell, origin choice 2
Cell: a = 5.374 Å, b = 8.779 Å, c = 7.730 Å
Hf ×4 at 0.2500 0.5286 0.8479; neighbours 9 Ga at 2.80–2.95 Å, 2 V at 3.02 Å, 6 Hf at 3.47–4.16 Å
Hf ×2 at 0.2500 0.2500 0.2837; neighbours 7 Ga at 2.73–2.93 Å, 4 V at 3.07 Å, 6 Hf at 3.47–4.16 Å
V ×4 at 0.0000 0.0000 0.5000; neighbours 6 Ga at 2.55–2.78 Å, 2 V at 2.69 Å, 4 Hf at 3.02–3.07 Å
Ga ×4 at 0.2500 0.9395 0.2278; neighbours 2 V at 2.55 Å, 2 Ga at 2.63 Å, 4 Hf at 2.76–2.95 Å
Ga ×2 at 0.2500 0.2500 0.6363; neighbours 3 Hf at 2.73–2.94 Å, 4 V at 2.78 Å, 2 Ga at 2.84 Å
Ga ×2 at 0.7500 0.2500 0.4350; neighbours 4 V at 2.62 Å, 4 Hf at 2.93 Å
Ga ×4 at 0.0097 0.2500 0.9632; neighbours 5 Ga at 2.58–2.84 Å, 5 Hf at 2.79–2.91 Å
Volume 182.4 Å³ per formula unit, formation energy -5.56 eV per formula unit

### HfZn2Ga
Space group R3m (No. 160), 12 atoms in the conventional cell
Cell: a = 2.982 Å, c = 27.239 Å
Hf ×3 at 0.6667 0.3333 0.0836; neighbours 3 Ga at 2.94 Å, 3 Zn at 2.95 Å, 6 Hf at 2.98 Å
Zn ×3 at 0.3333 0.6667 0.1714; neighbours 9 Zn at 2.73–2.98 Å, 3 Hf at 2.95 Å
Zn ×3 at 0.0000 0.0000 0.2494; neighbours 9 Zn at 2.73–2.98 Å, 3 Ga at 2.78 Å
Ga ×3 at 0.6667 0.3333 0.3296; neighbours 3 Zn at 2.78 Å, 3 Hf at 2.94 Å, 6 Ga at 2.98 Å
Volume 69.9 Å³ per formula unit, formation energy -0.08 eV per formula unit

### Hf4ZnGa11
Space group P4mm (No. 99), 16 atoms in the conventional cell
Cell: a = 3.935 Å, c = 17.174 Å
Hf ×1 at 0.0000 0.0000 0.3821; neighbours 12 Ga at 2.79–3.06 Å, 5 Hf at 3.94–4.07 Å
Hf ×1 at 0.5000 0.5000 0.8836; neighbours 12 Ga at 2.78–3.00 Å, 5 Hf at 3.94–4.03 Å
Hf ×1 at 0.5000 0.5000 0.1186; neighbours 4 Zn at 2.78 Å, 8 Ga at 2.79–2.94 Å, 5 Hf at 3.94–4.03 Å
Hf ×1 at 0.0000 0.0000 0.6191; neighbours 12 Ga at 2.78–3.01 Å, 5 Hf at 3.94–4.07 Å
Zn ×1 at 0.0000 0.0000 0.1221; neighbours 4 Hf at 2.78 Å, 8 Ga at 2.83–2.89 Å
Ga ×2 at 0.0000 0.5000 0.0034; neighbours 6 Ga at 2.78–2.90 Å, 4 Hf at 2.79–2.85 Å, 2 Zn at 2.83 Å
Ga ×2 at 0.5000 0.0000 0.4997; neighbours 8 Ga at 2.78–2.96 Å, 4 Hf at 2.82–2.84 Å
Ga ×2 at 0.5000 0.0000 0.2455; neighbours 6 Ga at 2.78–2.91 Å, 2 Zn at 2.89 Å, 4 Hf at 2.94–3.06 Å
Ga ×2 at 0.0000 0.5000 0.7516; neighbours 8 Ga at 2.78–2.95 Å, 4 Hf at 3.00 Å
Ga ×1 at 0.5000 0.5000 0.6236; neighbours 4 Hf at 2.78 Å, 8 Ga at 2.90–2.95 Å
Ga ×1 at 0.5000 0.5000 0.3706; neighbours 4 Hf at 2.79 Å, 8 Ga at 2.91–2.96 Å
Ga ×1 at 0.0000 0.0000 0.8798; neighbours 4 Hf at 2.78 Å, 8 Ga at 2.90–2.95 Å
Volume 266.0 Å³ per formula unit, formation energy -7.37 eV per formula unit